Crystal structure (computed, machine-learned potential, ±5 kJ/mol per atom)

### KFe3H6S2O14
Space group P1 (No. 1), 26 atoms in the conventional cell
Cell: a = 7.254 Å, b = 7.351 Å, c = 7.644 Å, α = 75.95 °, β = 71.60 °, γ = 70.91 °
K ×1 at 0.1941 0.0945 0.8392; neighbours 9 O at 2.70–3.45 Å, 1 H at 2.88 Å
Fe ×1 at 0.9293 0.2067 0.4282; neighbours 6 O at 1.88–2.16 Å
Fe ×1 at 0.4410 0.5500 0.5702; neighbours 6 O at 1.89–2.06 Å
Fe ×1 at 0.6902 0.8353 0.4588; neighbours 5 O at 1.85–2.56 Å, 1 S at 2.24 Å
H ×1 at 0.4742 0.8034 0.0873
H ×1 at 0.1314 0.7460 0.0905; neighbours 1 K at 2.88 Å
H ×1 at 0.7720 0.3576 0.9966
H ×1 at 0.7354 0.3380 0.9241
H ×1 at 0.5474 0.8541 0.0182
H ×1 at 0.1246 0.7107 0.0097
S ×1 at 0.9106 0.7409 0.6344; neighbours 1 O at 1.62 Å, 1 Fe at 2.24 Å
S ×1 at 0.3456 0.3216 0.3470; neighbours 3 O at 1.49–1.73 Å
O ×1 at 0.1497 0.3021 0.4792; neighbours 1 S at 1.49 Å, 1 Fe at 2.11 Å, 1 K at 2.86 Å
O ×1 at 0.3661 0.5177 0.3472; neighbours 1 S at 1.50 Å, 1 Fe at 2.03 Å
O ×1 at 0.8258 0.6135 0.3503; neighbours 1 O at 1.44 Å, 1 Fe at 1.85 Å
O ×1 at 0.4898 0.1875 0.5007; neighbours 1 O at 1.46 Å, 1 S at 1.73 Å, 1 Fe at 2.56 Å, 1 K at 2.89 Å
O ×1 at 0.1053 0.0484 0.2500; neighbours 1 O at 1.39 Å, 1 Fe at 1.88 Å, 1 K at 2.96 Å
O ×1 at 0.8213 0.9198 0.7534; neighbours 1 O at 1.46 Å, 1 S at 1.62 Å
O ×1 at 0.4335 0.3840 0.8077; neighbours 1 O at 1.38 Å, 1 Fe at 1.92 Å, 1 K at 3.08 Å
O ×1 at 0.4591 0.7865 0.6578; neighbours 1 O at 1.50 Å, 2 Fe at 1.94–2.06 Å, 1 K at 2.78 Å
O ×1 at 0.7349 0.4614 0.4634; neighbours 1 O at 1.44 Å, 2 Fe at 1.96 Å
O ×1 at 0.6966 0.1039 0.3963; neighbours 1 O at 1.46 Å, 2 Fe at 1.93–2.16 Å
O ×1 at 0.0407 0.2408 0.1679; neighbours 1 O at 1.39 Å, 1 Fe at 1.88 Å, 1 K at 2.73 Å
O ×1 at 0.9251 0.0724 0.6736; neighbours 1 O at 1.46 Å, 1 Fe at 1.89 Å, 1 K at 2.70 Å
O ×1 at 0.2437 0.4694 0.7772; neighbours 1 O at 1.38 Å, 1 Fe at 1.89 Å, 1 K at 2.80 Å
O ×1 at 0.4127 0.8339 0.4711; neighbours 1 O at 1.50 Å, 2 Fe at 1.99–2.01 Å, 1 K at 3.45 Å
Volume 361.1 Å³ per formula unit, formation energy -1161 kJ/mol

* * *

Crystal structures (±0.05 eV/atom)

### KFeH2S2O9
Space group P2_1/m (No. 11), 30 atoms in the conventional cell
Cell: a = 7.845 Å, b = 5.117 Å, c = 8.942 Å, β = 102.51 °
K ×2 at 0.4251 0.7500 0.2861
Fe ×2 at 0.0890 0.2500 0.7271
H ×4 at 0.1700 0.0954 0.0045
S ×2 at 0.1569 0.2500 0.3807
S ×2 at 0.3372 0.7500 0.8454
O ×2 at 0.1084 0.2500 0.9570
O ×2 at 0.0591 0.2500 0.5038
O ×2 at 0.3435 0.2500 0.4357
O ×2 at 0.2595 0.7500 0.9796
O ×2 at 0.4746 0.2500 0.1209
O ×4 at 0.1032 0.0155 0.2835
O ×4 at 0.2738 0.5163 0.7478
Volume 175.2 Å³ per formula unit, formation energy −1.664 eV/atom

### K2Fe9H18S6O43
Space group P1 (No. 1), 78 atoms in the conventional cell
Cell: a = 7.256 Å, b = 10.095 Å, c = 12.062 Å, α = 67.48 °, β = 72.51 °, γ = 89.75 °
K: neighbours 12 O at 2.75–2.96 Å
Fe: neighbours 6 O at 1.84–2.11 Å
H: neighbours 1 O at 0.97–0.99 Å
S: neighbours 4 O at 1.45–1.49 Å
O: neighbours 0 to 1 S at 1.45–1.49 Å, 0 to 2 Fe at 1.84–2.11 Å, 0 to 1 K at 2.75–2.96 Å, 0 to 1 H at 0.97–0.99 Å
Volume 772.3 Å³ per formula unit, formation energy −1.460 eV/atom